# Crystal structure (computed, from a machine-learned potential, ±0.05 eV per atom)

### RbMg6Cu
Space group Pm (No. 6), 16 atoms in the conventional cell
Cell: a = 5.330 Å, b = 4.835 Å, c = 17.118 Å, β = 92.93 °
Rb ×1 at 0.3809 0.5000 0.7812; neighbours 1 Cu at 3.26 Å, 15 Mg at 3.78–4.38 Å, 4 Rb at 4.83–5.33 Å
Rb ×1 at 0.8793 0.5000 0.2811; neighbours 1 Cu at 3.25 Å, 15 Mg at 3.77–4.40 Å, 4 Rb at 4.83–5.33 Å
Mg ×1 at 0.1883 0.5000 0.4849; neighbours 2 Cu at 2.57–2.86 Å, 7 Mg at 2.98–3.15 Å, 1 Rb at 3.78 Å
Mg ×1 at 0.7647 0.5000 0.6016; neighbours 1 Cu at 2.55 Å, 7 Mg at 3.01–3.20 Å, 2 Rb at 3.78–4.38 Å
Mg ×1 at 0.9031 0.0000 0.8913; neighbours 6 Mg at 2.93–3.46 Å, 2 Cu at 2.94 Å, 4 Rb at 4.05–4.08 Å
Mg ×1 at 0.3605 0.0000 0.9939; neighbours 2 Cu at 2.73 Å, 8 Mg at 2.93–3.46 Å, 2 Rb at 4.38 Å
Mg ×1 at 0.8813 0.0000 0.7012; neighbours 5 Mg at 3.01–3.30 Å, 4 Rb at 3.80–3.90 Å
Mg ×1 at 0.3718 0.0000 0.5915; neighbours 9 Mg at 3.11–3.44 Å, 2 Rb at 4.05 Å
Mg ×1 at 0.6855 0.5000 0.9852; neighbours 2 Cu at 2.57–2.86 Å, 7 Mg at 2.98–3.16 Å, 1 Rb at 3.78 Å
Mg ×1 at 0.2596 0.5000 0.1014; neighbours 1 Cu at 2.55 Å, 7 Mg at 3.01–3.19 Å, 2 Rb at 3.77–4.40 Å
Mg ×1 at 0.4053 0.0000 0.3913; neighbours 6 Mg at 2.93–3.45 Å, 2 Cu at 2.94 Å, 4 Rb at 4.03–4.09 Å
Mg ×1 at 0.8638 0.0000 0.4938; neighbours 2 Cu at 2.73 Å, 8 Mg at 2.93–3.45 Å, 2 Rb at 4.37 Å
Mg ×1 at 0.3788 0.0000 0.2010; neighbours 5 Mg at 3.01–3.29 Å, 4 Rb at 3.80–3.90 Å
Mg ×1 at 0.8684 0.0000 0.0917; neighbours 9 Mg at 3.11–3.44 Å, 2 Rb at 4.04 Å
Cu ×1 at 0.1527 0.5000 0.9542; neighbours 7 Mg at 2.55–2.94 Å, 1 Rb at 3.26 Å
Cu ×1 at 0.6560 0.5000 0.4546; neighbours 7 Mg at 2.55–2.94 Å, 1 Rb at 3.25 Å
Volume 220.3 Å³ per formula unit, formation energy 1.20 eV per formula unit

---

# Crystal structures

### Ba9Ge23O57
Space group P2_1 (No. 4), 178 atoms in the conventional cell
Cell: a = 11.579 Å, b = 19.160 Å, c = 11.647 Å, β = 119.69 °
Ba: neighbours 11 to 12 O at 2.54–3.61 Å
Ge: neighbours 4 to 6 O at 1.72–2.18 Å
O: neighbours 2 Ge at 1.72–2.18 Å, 1 to 3 Ba at 2.54–3.61 Å
Volume 1122.4 Å³ per formula unit, formation energy −200.18 eV per formula unit

### CeP3
Space group P-1 (No. 2), 8 atoms in the conventional cell
Cell: a = 5.542 Å, b = 5.607 Å, c = 5.740 Å, α = 75.49 °, β = 74.02 °, γ = 78.51 °
Ce ×2 at 0.1439 0.3052 0.2436
P ×2 at 0.7036 0.1850 0.0882
P ×2 at 0.7038 0.2366 0.6899
P ×2 at 0.7010 0.7855 0.2738
Volume 82.2 Å³ per formula unit, formation energy −3.52 eV per formula unit